## Crystal structures (calculated, ±0.03 eV/atom)

AgTiSe2
Space group R3m (No. 160), 12 atoms in the conventional cell
Cell: a = 3.616 Å, c = 21.970 Å
Ti ×3 at 0.3333 0.6667 0.6663
Ag ×3 at 0.3333 0.6667 0.5153
Se ×3 at 0.3333 0.6667 0.4011
Se ×3 at 0.6667 0.3333 0.5959
Volume 82.9 Å³ per formula unit, formation energy -0.842 eV/atom

Tl5AgTi6Se27
Space group P31c (No. 159), 78 atoms in the conventional cell
Cell: a = 12.913 Å, c = 13.728 Å
Ti ×6 at 0.9836 0.3344 0.8960
Ti ×6 at 0.6708 0.6612 0.6362
Tl ×2 at 0.6667 0.3333 0.5671
Tl ×6 at 0.9449 0.6216 0.7610
Tl ×2 at 0.3333 0.6667 0.4430
Ag ×2 at 0.0000 0.0000 0.0120
Se ×6 at 0.5584 0.1289 0.3972
Se ×6 at 0.8740 0.1989 0.2664
Se ×6 at 0.1055 0.8979 0.1249
Se ×6 at 0.8333 0.1820 0.0112
Se ×6 at 0.8021 0.6355 0.5122
Se ×6 at 0.3382 0.8526 0.2621
Se ×6 at 0.5086 0.1940 0.1847
Se ×6 at 0.0896 0.1993 0.3891
Se ×6 at 0.0185 0.5050 0.5210
Volume 991.2 Å³ per formula unit, formation energy -0.674 eV/atom


## Crystal structures (±0.03 eV per atom)

Tl18Ag59Se39
Space group P3 (No. 143), 116 atoms in the conventional cell
Cell: a = 15.012 Å, c = 12.997 Å
Tl ×3 at 0.1875 0.7179 0.0820
Tl ×3 at 0.1974 0.7129 0.7437
Tl ×3 at 0.1945 0.7124 0.4226
Tl ×3 at 0.4667 0.1860 0.2430
Tl ×3 at 0.4733 0.1939 0.5776
Tl ×3 at 0.4694 0.1876 0.9161
Ag ×3 at 0.0521 0.9147 0.0938
Ag ×3 at 0.0815 0.8885 0.4260
Ag ×3 at 0.0889 0.8923 0.7545
Ag ×3 at 0.2485 0.9089 0.2534
Ag ×3 at 0.2500 0.9299 0.5766
Ag ×3 at 0.2433 0.9292 0.9297
Ag ×3 at 0.0174 0.4282 0.0832
Ag ×3 at 0.0227 0.4319 0.4188
Ag ×3 at 0.0265 0.4441 0.7414
Ag ×1 at 0.3333 0.6667 0.2429
Ag ×1 at 0.3333 0.6667 0.9255
Ag ×3 at 0.1285 0.0513 0.2728
Ag ×3 at 0.2141 0.1077 0.5827
Ag ×3 at 0.2026 0.0986 0.9113
Ag ×3 at 0.3255 0.2455 0.0749
Ag ×3 at 0.3295 0.2573 0.4127
Ag ×3 at 0.3269 0.2513 0.7520
Ag ×3 at 0.4249 0.4053 0.2406
Ag ×3 at 0.4457 0.4287 0.9094
Ag ×3 at 0.4524 0.4329 0.5748
Ag ×1 at 0.6667 0.3333 0.4099
Ag ×1 at 0.6667 0.3333 0.0835
Ag ×1 at 0.6667 0.3333 0.7525
Se ×1 at 0.0000 0.0000 0.4999
Se ×1 at 0.0000 0.0000 0.9404
Se ×3 at 0.0468 0.7822 0.2422
Se ×3 at 0.0587 0.7582 0.5841
Se ×3 at 0.0567 0.7609 0.9151
Se ×3 at 0.1367 0.5331 0.2480
Se ×3 at 0.1416 0.5190 0.9163
Se ×3 at 0.1523 0.5290 0.5783
Se ×1 at 0.0000 0.0000 0.6939
Se ×3 at 0.2693 0.0468 0.0964
Se ×3 at 0.2898 0.0530 0.7494
Se ×3 at 0.2802 0.0558 0.4055
Se ×3 at 0.5274 0.3884 0.0774
Se ×3 at 0.5300 0.3916 0.4061
Se ×3 at 0.5275 0.3862 0.7436
Volume 2536.7 Å³ per formula unit, formation energy -22.23 eV per formula unit

AgYSe2
Space group I4_1/amd (No. 141), 16 atoms in the conventional cell, origin choice 2
Cell: a = 5.661 Å, c = 11.864 Å
Y ×4 at 0.0000 0.2500 0.3750
Ag ×4 at 0.5000 0.7500 0.3750
Se ×8 at 0.0000 0.2500 0.1359
Volume 95.0 Å³ per formula unit, formation energy -5.65 eV per formula unit